# K3M (Fm-3m), M = Ga, In and Tl (calculated, ±0.05 eV/atom)

| compound | a (Å) | volume per formula unit (Å³) | M–K distance (Å) | formation energy from the elements (eV/atom) |
| --- | --- | --- | --- | --- |
| K3Ga | 8.915 | 177.1 | 3.86 | 0.194 |
| K3In | 9.022 | 183.6 | 3.91 | 0.073 |
| K3Tl | 8.992 | 181.8 | 3.89 | 0.023 |

# K3M (Fm-3m), M = Si, Ge and Sn (±0.05 eV per atom)

compound,a (Å),energy of formation (eV per formula unit)
K3Si,8.367,1.19
K3Ge,8.446,0.56
K3Sn,8.701,-0.22